# Crystal structures of LiCoP5O15 (computed, ±3 kcal/mol)

1) P2_1/c, 288.8 Å³ per formula unit, relative energy 0.0 kcal/mol; a = 8.575 Å, b = 13.405 Å, c = 10.271 Å, β = 101.9 °
   Li: 5 O at 1.89–2.29 Å
   Co: 6 O at 1.96–2.01 Å
   P: 4 O at 1.45–1.62 Å
   O: 1 to 2 P at 1.45–1.62 Å, 0 to 1 Co at 1.96–2.01 Å, 0 to 1 Li at 1.89–2.29 Å

2) P2_1/c, 263.9 Å³ per formula unit, relative energy 7.0 kcal/mol; a = 11.566 Å, b = 9.661 Å, c = 9.879 Å, β = 107.0 °
   Li: 5 O at 1.85–2.43 Å
   Co: 5 O at 1.96–2.12 Å
   P: 4 O at 1.44–1.75 Å
   O: 0 to 2 P at 1.44–1.75 Å, 0 to 1 Co at 1.96–2.12 Å, 0 to 2 Li at 1.85–2.43 Å, 0 to 1 O at 1.20 Å